Relaxed crystal structures (calculated, ±0.05 eV per atom)

### RbYbS2
Space group R-3m (No. 166), 12 atoms in the conventional cell
Cell: a = 3.983 Å, c = 22.661 Å
Rb ×3 at 0.6667 0.3333 0.3333
Yb ×3 at 0.3333 0.6667 0.1667
S ×6 at 0.6667 0.3333 0.1029
Volume 103.8 Å³ per formula unit, formation energy -7.90 eV per formula unit
Same arrangement of atoms: TlInS2, RbNdSe2, RbCeS2, TlTmO2

### Rb2Zn3S4
Space group Ibam (No. 72), 36 atoms in the conventional cell
Cell: a = 5.721 Å, b = 11.019 Å, c = 13.404 Å
Rb ×8 at 0.2670 0.6206 0.0000
Zn ×4 at 0.0000 0.5000 0.2500
Zn ×8 at 0.5000 0.7239 0.2500
S ×16 at 0.7783 0.3674 0.6490
Volume 211.2 Å³ per formula unit, formation energy -10.81 eV per formula unit

### Rb2ZrS4
Space group Pbca (No. 61), 56 atoms in the conventional cell
Cell: a = 6.708 Å, b = 23.565 Å, c = 9.715 Å
Rb ×8 at 0.4503 0.1985 0.5670
Rb ×8 at 0.3053 0.9659 0.3564
Zr ×8 at 0.0413 0.8686 0.6724
S ×8 at 0.7190 0.2037 0.2336
S ×8 at 0.0550 0.8406 0.4147
S ×8 at 0.8547 0.9324 0.8313
S ×8 at 0.3739 0.5883 0.5424
Volume 192.0 Å³ per formula unit, formation energy -10.48 eV per formula unit

### RbSb
Space group P2_1/c (No. 14), 16 atoms in the conventional cell
Cell: a = 7.324 Å, b = 7.078 Å, c = 13.704 Å, β = 114.30 °
Rb ×4 at 0.7595 0.1696 0.4696
Rb ×4 at 0.2162 0.4037 0.3331
Sb ×4 at 0.3263 0.1705 0.1268
Sb ×4 at 0.3268 0.9042 0.2850
Volume 80.9 Å³ per formula unit, formation energy -1.02 eV per formula unit

### RbSb3
Space group P-1 (No. 2), 8 atoms in the conventional cell
Cell: a = 4.501 Å, b = 7.251 Å, c = 9.590 Å, α = 79.68 °, β = 81.11 °, γ = 74.07 °
Rb ×2 at 0.9416 0.3216 0.2024
Sb ×2 at 0.7986 0.3427 0.6122
Sb ×2 at 0.4493 0.8120 0.0946
Sb ×2 at 0.6024 0.9139 0.3363
Volume 147.1 Å³ per formula unit, formation energy -0.57 eV per formula unit

### RbSb
Space group P4/mmm (No. 123), 2 atoms in the conventional cell
Cell: a = 3.388 Å, c = 5.656 Å
Rb ×1 at 0.0000 0.0000 0.5000
Sb ×1 at 0.5000 0.5000 0.0000
Volume 64.9 Å³ per formula unit, formation energy -0.64 eV per formula unit

---

Relaxed crystal structure (±5 kJ/mol per atom)

Rb3Sb
Space group Fm-3m (No. 225), 16 atoms in the conventional cell
Cell: a = 8.716 Å
Rb ×4 at 0.0000 0.5000 0.5000; neighbours 8 Rb at 3.77 Å, 6 Sb at 4.36 Å
Rb ×8 at 0.7500 0.7500 0.7500; neighbours 10 Rb at 3.77–4.36 Å, 4 Sb at 3.77 Å
Sb ×4 at 0.5000 0.0000 0.0000; neighbours 14 Rb at 3.77–4.36 Å
Volume 165.5 Å³ per formula unit, formation energy -174 kJ/mol